Relaxed crystal structures (calculated, from a machine-learned potential, ±0.07 eV per atom)

ThAu2In
Space group Fm-3m (No. 225), 16 atoms in the conventional cell
Cell: a = 7.056 Å
Th ×4 at 0.0000 0.0000 0.5000; neighbours 8 Au at 3.06 Å, 6 In at 3.53 Å, 12 Th at 4.99 Å
In ×4 at 0.5000 0.5000 0.0000; neighbours 8 Au at 3.06 Å, 6 Th at 3.53 Å
Au ×8 at 0.2500 0.7500 0.7500; neighbours 4 Th at 3.06 Å, 4 In at 3.06 Å
Volume 87.8 Å³ per formula unit, formation energy -2.59 eV per formula unit

---

TiAu2In
Space group Fm-3m (No. 225), 16 atoms in the conventional cell
Cell: a = 6.539 Å
Ti ×4 at 0.5000 0.0000 0.0000; neighbours 8 Au at 2.83 Å, 6 In at 3.27 Å
In ×4 at 0.5000 0.0000 0.5000; neighbours 8 Au at 2.83 Å, 6 Ti at 3.27 Å
Au ×8 at 0.2500 0.7500 0.7500; neighbours 4 In at 2.83 Å, 4 Ti at 2.83 Å, 6 Au at 3.27 Å
Volume 69.9 Å³ per formula unit, formation energy -1.43 eV per formula unit

---

TmAu2In
Space group Fm-3m (No. 225), 16 atoms in the conventional cell
Cell: a = 6.810 Å
Tm ×4 at 0.5000 0.5000 0.5000; neighbours 8 Au at 2.95 Å, 6 In at 3.41 Å
In ×4 at 0.0000 0.5000 0.5000; neighbours 8 Au at 2.95 Å, 6 Tm at 3.41 Å
Au ×8 at 0.7500 0.2500 0.7500; neighbours 4 In at 2.95 Å, 4 Tm at 2.95 Å
Volume 79.0 Å³ per formula unit, formation energy -2.91 eV per formula unit

---

YAuIn
Space group P-62m (No. 189), 9 atoms in the conventional cell
Cell: a = 7.637 Å, c = 3.908 Å
Y ×3 at 0.0000 0.5962 0.0000; neighbours 5 Au at 3.04–3.08 Å, 6 In at 3.22–3.34 Å, 6 Y at 3.91–4.02 Å
In ×3 at 0.0000 0.2616 0.5000; neighbours 4 Au at 2.79–2.86 Å, 6 Y at 3.22–3.34 Å, 2 In at 3.46 Å
Au ×1 at 0.0000 0.0000 0.0000; neighbours 6 In at 2.79 Å, 3 Y at 3.08 Å
Au ×2 at 0.6667 0.3333 0.5000; neighbours 3 In at 2.86 Å, 6 Y at 3.04 Å
Volume 65.8 Å³ per formula unit, formation energy -2.57 eV per formula unit

---

Yb2Au2In
Space group P4/mbm (No. 127), 10 atoms in the conventional cell
Cell: a = 7.791 Å, c = 3.829 Å
Yb ×4 at 0.6707 0.1707 0.5000; neighbours 6 Au at 2.93–3.03 Å, 4 In at 3.47 Å, 7 Yb at 3.76–4.09 Å
In ×2 at 0.0000 0.0000 0.0000; neighbours 4 Au at 3.06 Å, 8 Yb at 3.47 Å
Au ×4 at 0.1283 0.6283 0.0000; neighbours 1 Au at 2.83 Å, 6 Yb at 2.93–3.03 Å, 2 In at 3.06 Å
Volume 116.2 Å³ per formula unit, formation energy -3.55 eV per formula unit

---

YbAuIn
Space group P-62m (No. 189), 9 atoms in the conventional cell
Cell: a = 7.704 Å, c = 3.950 Å
Yb ×3 at 0.0000 0.5946 0.5000; neighbours 5 Au at 3.06–3.12 Å, 6 In at 3.25–3.38 Å, 6 Yb at 3.95–4.05 Å
In ×3 at 0.0000 0.2600 0.0000; neighbours 4 Au at 2.81–2.89 Å, 6 Yb at 3.25–3.38 Å, 2 In at 3.47 Å
Au ×1 at 0.0000 0.0000 0.5000; neighbours 6 In at 2.81 Å, 3 Yb at 3.12 Å
Au ×2 at 0.6667 0.3333 0.0000; neighbours 3 In at 2.89 Å, 6 Yb at 3.06 Å
Volume 67.7 Å³ per formula unit, formation energy -2.16 eV per formula unit